Li32Cr13Ti3O48 polymorphs (computed, ±15 kcal/mol)

A) P1, 801.9 Å³ per formula unit, relative energy 1.6 kcal/mol; a = 4.953 Å, b = 8.571 Å, c = 19.170 Å, α = 98.5 °, β = 94.8 °, γ = 90.3 °
   Li: 6 O at 1.97–2.24 Å
   Ti: 6 O at 1.89–2.03 Å
   Cr: 6 O at 1.81–1.99 Å
   O: 1 to 2 Cr at 1.81–1.99 Å, 4 Li at 1.97–2.24 Å, 0 to 1 Ti at 1.89–2.03 Å
B) P1, 802.8 Å³ per formula unit, relative energy 0.0 kcal/mol; a = 4.956 Å, b = 8.577 Å, c = 19.151 Å, α = 81.8 °, β = 85.1 °, γ = 89.8 °
   Li: 6 O at 1.98–2.24 Å
   Ti: 6 O at 1.89–2.02 Å
   Cr: 6 O at 1.81–2.00 Å
   O: 1 to 2 Cr at 1.81–2.00 Å, 4 Li at 1.98–2.24 Å, 0 to 1 Ti at 1.89–2.02 Å